Crystal structures (computed, from a machine-learned potential, ±0.7 kcal/mol per atom)

MgCo2Nb4O12
Space group P1 (No. 1), 19 atoms in the conventional cell
Cell: a = 5.831 Å, b = 5.895 Å, c = 7.358 Å, α = 74.43 °, β = 75.15 °, γ = 83.83 °
Mg ×1 at 0.0358 0.6463 0.6812; neighbours 4 O at 1.92–1.95 Å
Nb ×1 at 0.9895 0.0155 0.9785; neighbours 6 O at 1.86–2.30 Å
Nb ×1 at 0.3809 0.2740 0.6595; neighbours 6 O at 1.97–2.24 Å
Nb ×1 at 0.6619 0.6745 0.3561; neighbours 6 O at 1.86–2.29 Å
Nb ×1 at 0.2790 0.4113 0.1523; neighbours 5 O at 1.85–2.10 Å, 1 Co at 2.55 Å
Co ×1 at 0.5650 0.6955 0.8919; neighbours 4 O at 1.97–2.03 Å, 1 Nb at 2.55 Å
Co ×1 at 0.9509 0.0889 0.4537; neighbours 4 O at 1.91–2.02 Å
O ×1 at 0.8271 0.7733 0.5092; neighbours 1 Nb at 1.89 Å, 1 Mg at 1.93 Å, 1 Co at 1.97 Å
O ×1 at 0.3301 0.9565 0.8378; neighbours 1 Co at 1.97 Å, 2 Nb at 1.98–2.03 Å
O ×1 at 0.0010 0.3164 0.8128; neighbours 2 Nb at 1.86–2.23 Å, 1 Mg at 1.93 Å
O ×1 at 0.1154 0.1252 0.1733; neighbours 2 Nb at 1.98–2.04 Å, 1 Co at 2.00 Å
O ×1 at 0.5721 0.5331 0.1614; neighbours 2 Nb at 1.95–2.03 Å, 1 Co at 1.97 Å
O ×1 at 0.7066 0.3248 0.5002; neighbours 1 Co at 1.91 Å, 2 Nb at 1.97–2.07 Å
O ×1 at 0.3558 0.6598 0.5147; neighbours 2 Nb at 1.86–2.24 Å, 1 Mg at 1.95 Å
O ×1 at 0.4075 0.4210 0.8713; neighbours 2 Nb at 2.00–2.02 Å, 1 Co at 2.00 Å
O ×1 at 0.8706 0.8664 0.8252; neighbours 1 Nb at 1.89 Å, 1 Mg at 1.92 Å, 1 Co at 2.03 Å
O ×1 at 0.6863 0.9755 0.1723; neighbours 2 Nb at 1.91–1.96 Å
O ×1 at 0.0356 0.6404 0.1644; neighbours 3 Nb at 1.85–2.30 Å
O ×1 at 0.2415 0.2499 0.4486; neighbours 2 Nb at 1.97–2.10 Å, 1 Co at 2.02 Å
Volume 235.3 Å³ per formula unit, formation energy -1038 kcal/mol

Sr2CeTiO6
Space group Fm-3m (No. 225), 40 atoms in the conventional cell
Cell: a = 8.256 Å
Sr ×8 at 0.7500 0.2500 0.7500; neighbours 12 O at 2.92 Å
Ce ×4 at 0.0000 0.5000 0.5000; neighbours 6 O at 2.18 Å
Ti ×4 at 0.0000 0.5000 0.0000; neighbours 6 O at 1.94 Å
O ×24 at 0.7644 0.5000 0.0000; neighbours 1 Ti at 1.94 Å, 1 Ce at 2.18 Å, 4 Sr at 2.92 Å
Volume 140.7 Å³ per formula unit, formation energy -782 kcal/mol

ZnO2
Space group Pa-3 (No. 205), 12 atoms in the conventional cell
Cell: a = 4.862 Å
Zn ×4 at 0.5000 0.0000 0.0000; neighbours 6 O at 2.09 Å
O ×8 at 0.9120 0.5880 0.4120; neighbours 1 O at 1.48 Å, 3 Zn at 2.09 Å
Volume 28.7 Å³ per formula unit, formation energy -74 kcal/mol

---

Crystal structures (±3 kJ/mol per atom)

### Na2Li4Co2C4SO16
Space group Fddd (No. 70), 232 atoms in the conventional cell, origin choice 2
Cell: a = 12.896 Å, b = 13.668 Å, c = 13.776 Å
Na ×16 at 0.8750 0.5967 0.8750; neighbours 6 O at 2.26–2.48 Å
Li ×32 at 0.3430 0.7377 0.0841; neighbours 5 O at 1.94–2.31 Å
Co ×16 at 0.0000 0.7500 0.7500; neighbours 6 O at 2.06–2.16 Å
C ×32 at 0.7725 0.7827 0.7820; neighbours 3 O at 1.28 Å
S ×8 at 0.6250 0.6250 0.6250; neighbours 4 O at 1.48 Å
O ×32 at 0.0591 0.5617 0.0633; neighbours 1 S at 1.48 Å, 2 Li at 2.09–2.31 Å, 1 Na at 2.48 Å
O ×32 at 0.0470 0.9002 0.7722; neighbours 1 C at 1.29 Å, 1 Li at 2.04 Å, 1 Co at 2.16 Å, 1 Na at 2.26 Å
O ×32 at 0.8454 0.7746 0.7200; neighbours 1 C at 1.28 Å, 1 Li at 1.94 Å, 1 Co at 2.06 Å
O ×32 at 0.7635 0.7223 0.8524; neighbours 1 C at 1.28 Å, 1 Co at 2.08 Å, 1 Na at 2.26 Å, 1 Li at 2.28 Å
Volume 303.5 Å³ per formula unit, formation energy -5148 kJ/mol

### SrAu2S4O16
Space group C2/c (No. 15), 92 atoms in the conventional cell
Cell: a = 9.678 Å, b = 15.644 Å, c = 10.246 Å, β = 114.45 °
Sr ×4 at 0.5000 0.6307 0.2500; neighbours 8 O at 2.46–2.64 Å
Au ×4 at 0.5000 0.0000 0.5000; neighbours 4 O at 1.98 Å
Au ×4 at 0.2500 0.7500 0.5000; neighbours 4 O at 1.97 Å
S ×8 at 0.7971 0.0571 0.5027; neighbours 4 O at 1.43–1.53 Å
S ×8 at 0.4288 0.1946 0.4599; neighbours 4 O at 1.43–1.53 Å
O ×8 at 0.6303 0.0394 0.4051; neighbours 1 S at 1.53 Å, 1 Au at 1.98 Å
O ×8 at 0.8034 0.1367 0.5920; neighbours 1 S at 1.53 Å, 1 Au at 1.97 Å
O ×8 at 0.8525 0.9898 0.6058; neighbours 1 S at 1.43 Å, 1 Sr at 2.46 Å
O ×8 at 0.8710 0.0723 0.4100; neighbours 1 S at 1.43 Å, 1 Sr at 2.60 Å
O ×8 at 0.5396 0.2109 0.3921; neighbours 1 S at 1.52 Å, 1 Au at 1.97 Å
O ×8 at 0.4853 0.1182 0.5615; neighbours 1 S at 1.53 Å, 1 Au at 1.98 Å
O ×8 at 0.2875 0.1761 0.3417; neighbours 1 S at 1.43 Å, 1 Sr at 2.64 Å
O ×8 at 0.4320 0.2646 0.5514; neighbours 1 S at 1.43 Å, 1 Sr at 2.48 Å
Volume 353.0 Å³ per formula unit, formation energy -3141 kJ/mol